# Crystal structures (calculated, ±0.05 eV per atom)

NdMoClO4
Space group Pbam (No. 55), 56 atoms in the conventional cell
Cell: a = 6.915 Å, b = 19.849 Å, c = 7.403 Å
Nd ×4 at 0.4749 0.1107 0.5000; neighbours 6 O at 2.37–2.61 Å, 2 Cl at 2.76–2.81 Å
Nd ×4 at 0.2270 0.3594 0.0000; neighbours 6 O at 2.37–2.61 Å, 2 Cl at 2.77–2.80 Å
Mo ×4 at 0.4176 0.3179 0.5000; neighbours 4 O at 1.74–1.79 Å
Mo ×4 at 0.2869 0.0679 0.0000; neighbours 4 O at 1.74–1.79 Å
Cl ×4 at 0.2450 0.4918 0.5000; neighbours 2 Nd at 2.76–2.81 Å
Cl ×4 at 0.4546 0.2430 0.0000; neighbours 2 Nd at 2.77–2.80 Å
O ×4 at 0.1399 0.1414 0.5000; neighbours 1 Mo at 1.74 Å, 1 Nd at 2.40 Å
O ×4 at 0.4581 0.2312 0.5000; neighbours 1 Mo at 1.74 Å, 1 Nd at 2.40 Å
O ×8 at 0.2689 0.3440 0.6848; neighbours 1 Mo at 1.79 Å, 2 Nd at 2.37–2.61 Å
O ×4 at 0.0561 0.1027 0.0000; neighbours 1 Mo at 1.74 Å, 1 Nd at 2.40 Å
O ×4 at 0.2274 0.4802 0.0000; neighbours 1 Mo at 1.74 Å, 1 Nd at 2.40 Å
O ×8 at 0.4309 0.0968 0.8151; neighbours 1 Mo at 1.79 Å, 2 Nd at 2.37–2.61 Å
Volume 127.0 Å³ per formula unit, formation energy -18.53 eV per formula unit

---

Zr5OsIr2
Space group Amm2 (No. 38), 32 atoms in the conventional cell
Cell: a = 5.536 Å, b = 13.825 Å, c = 7.953 Å
Zr ×8 at 0.2496 0.3328 0.9995; neighbours 8 Zr at 2.76–3.41 Å, 2 Os at 2.79 Å, 4 Ir at 2.79–2.81 Å
Zr ×4 at 0.0000 0.1211 0.8828; neighbours 2 Os at 2.76–2.85 Å, 3 Ir at 2.80–3.05 Å, 10 Zr at 3.30–3.41 Å
Zr ×2 at 0.0000 0.5000 0.7409; neighbours 2 Os at 2.80 Å, 3 Ir at 2.86–3.04 Å, 10 Zr at 3.30–3.39 Å
Zr ×4 at 0.5000 0.3800 0.6194; neighbours 3 Ir at 2.78–2.86 Å, 2 Os at 3.06 Å, 10 Zr at 3.32–3.39 Å
Zr ×2 at 0.5000 0.5000 0.2580; neighbours 5 Ir at 2.79–3.04 Å, 10 Zr at 3.32–3.39 Å
Ir ×2 at 0.0000 0.5000 0.1003; neighbours 9 Zr at 2.80–3.04 Å, 2 Ir at 3.19 Å
Ir ×4 at 0.5000 0.2002 0.7981; neighbours 9 Zr at 2.79–3.05 Å, 2 Os at 3.18 Å
Ir ×2 at 0.5000 0.0000 0.4004; neighbours 9 Zr at 2.78–3.04 Å, 2 Ir at 3.19 Å
Os ×4 at 0.0000 0.2991 0.7008; neighbours 9 Zr at 2.76–3.06 Å, 2 Ir at 3.18 Å
Volume 152.2 Å³ per formula unit, formation energy -4.84 eV per formula unit

---

MgHoMo2O6
Space group Pc (No. 7), 20 atoms in the conventional cell
Cell: a = 5.277 Å, b = 5.559 Å, c = 9.291 Å, β = 124.50 °
Ho ×2 at 0.7386 0.1846 0.7510; neighbours 8 O at 2.22–2.71 Å
Mg ×2 at 0.2744 0.7011 0.7666; neighbours 6 O at 2.02–2.50 Å
Mo ×2 at 0.0014 0.7511 0.0007; neighbours 6 O at 2.00–2.10 Å
Mo ×2 at 0.5011 0.7393 0.5001; neighbours 6 O at 2.01–2.09 Å
O ×2 at 0.1261 0.6676 0.2482; neighbours 2 Mo at 2.05–2.08 Å, 1 Mg at 2.17 Å, 1 Ho at 2.22 Å
O ×2 at 0.7291 0.4573 0.9235; neighbours 2 Mo at 2.02 Å, 1 Ho at 2.23 Å, 1 Mg at 2.40 Å
O ×2 at 0.3739 0.4278 0.5525; neighbours 2 Mo at 2.00 Å, 1 Ho at 2.22 Å, 1 Mg at 2.50 Å
O ×2 at 0.6179 0.9425 0.9379; neighbours 2 Mo at 2.06 Å, 1 Mg at 2.09 Å, 2 Ho at 2.55–2.70 Å
O ×2 at 0.2457 0.9242 0.5696; neighbours 2 Mo at 2.07–2.10 Å, 1 Mg at 2.14 Å, 2 Ho at 2.60–2.71 Å
O ×2 at 0.8918 0.1922 0.2499; neighbours 1 Mg at 2.02 Å, 2 Mo at 2.08 Å, 1 Ho at 2.25 Å
Volume 112.3 Å³ per formula unit, formation energy -25.16 eV per formula unit

---

Ba2MgYSbO6
Space group P1 (No. 1), 11 atoms in the conventional cell
Cell: a = 5.916 Å, b = 5.977 Å, c = 6.877 Å, α = 66.31 °, β = 65.81 °, γ = 61.66 °
Ba ×1 at 0.1756 0.2902 0.2433; neighbours 8 O at 2.71–3.24 Å
Ba ×1 at 0.7884 0.8509 0.6171; neighbours 7 O at 2.51–3.33 Å
Y ×1 at 0.9801 0.0087 0.9993; neighbours 6 O at 2.15–2.47 Å
Mg ×1 at 0.5343 0.6093 0.1409; neighbours 4 O at 1.92–2.10 Å
Sb ×1 at 0.4657 0.4821 0.6637; neighbours 3 O at 1.93–1.97 Å
O ×1 at 0.8372 0.2532 0.6685; neighbours 1 Sb at 1.97 Å, 1 Y at 2.40 Å, 3 Ba at 2.72–3.33 Å
O ×1 at 0.6603 0.2267 0.2447; neighbours 1 Mg at 1.95 Å, 1 Y at 2.22 Å, 3 Ba at 2.71–3.24 Å
O ×1 at 0.4021 0.6497 0.8842; neighbours 1 Sb at 1.96 Å, 1 Mg at 2.10 Å, 1 Y at 2.47 Å, 2 Ba at 2.73–2.88 Å
O ×1 at 0.8218 0.7303 0.0380; neighbours 1 Mg at 1.92 Å, 1 Y at 2.15 Å, 2 Ba at 2.74–2.76 Å
O ×1 at 0.1674 0.8011 0.2726; neighbours 1 Mg at 1.93 Å, 1 Y at 2.20 Å, 3 Ba at 2.51–3.12 Å
O ×1 at 0.2972 0.2279 0.8345; neighbours 1 Sb at 1.93 Å, 1 Y at 2.43 Å, 2 Ba at 2.74–2.95 Å
Volume 188.6 Å³ per formula unit, formation energy -31.16 eV per formula unit

---

LaZrNO2
Space group Pnma (No. 62), 20 atoms in the conventional cell
Cell: a = 5.729 Å, b = 8.498 Å, c = 5.702 Å
La ×4 at 0.5290 0.2500 0.9901; neighbours 4 N at 2.44–3.30 Å, 6 O at 2.48–3.14 Å
Zr ×4 at 0.0000 0.0000 0.0000; neighbours 4 O at 2.11 Å, 2 N at 2.16 Å
N ×4 at 0.9767 0.2500 0.9344; neighbours 2 Zr at 2.16 Å, 4 La at 2.44–3.30 Å
O ×8 at 0.8201 0.0290 0.3204; neighbours 2 Zr at 2.11 Å, 3 La at 2.48–3.14 Å
Volume 69.4 Å³ per formula unit, formation energy -15.13 eV per formula unit

---

Ca4ZrTi3Ge4O20
Space group P1 (No. 1), 32 atoms in the conventional cell
Cell: a = 6.636 Å, b = 7.905 Å, c = 8.053 Å, α = 68.11 °, β = 87.71 °, γ = 85.63 °
Ca ×1 at 0.3467 0.4767 0.8083; neighbours 8 O at 2.30–2.82 Å
Ca ×1 at 0.8637 0.9567 0.3116; neighbours 8 O at 2.30–2.99 Å
Ca ×1 at 0.1378 0.0403 0.6897; neighbours 8 O at 2.31–2.94 Å
Ca ×1 at 0.6533 0.5257 0.1905; neighbours 8 O at 2.27–2.82 Å
Zr ×1 at 0.5043 0.9939 0.9984; neighbours 6 O at 1.97–2.11 Å
Ti ×1 at 0.0044 0.4924 0.4987; neighbours 6 O at 1.80–2.03 Å
Ti ×1 at 0.2530 0.2545 0.2431; neighbours 6 O at 1.79–2.03 Å
Ti ×1 at 0.7529 0.7433 0.7444; neighbours 6 O at 1.80–2.04 Å
Ge ×1 at 0.1186 0.6917 0.0600; neighbours 4 O at 1.74–1.76 Å
Ge ×1 at 0.6269 0.1949 0.5541; neighbours 4 O at 1.74–1.76 Å
Ge ×1 at 0.3719 0.8072 0.4464; neighbours 4 O at 1.74–1.76 Å
Ge ×1 at 0.8797 0.3094 0.9405; neighbours 4 O at 1.74–1.77 Å
O ×1 at 0.5469 0.8373 0.2731; neighbours 1 Ge at 1.74 Å, 1 Zr at 2.11 Å, 2 Ca at 2.45–2.82 Å
O ×1 at 0.0477 0.3387 0.7611; neighbours 1 Ge at 1.74 Å, 1 Ti at 2.03 Å, 2 Ca at 2.44–2.65 Å
O ×1 at 0.3112 0.5160 0.1120; neighbours 1 Ge at 1.75 Å, 1 Ti at 2.00 Å, 2 Ca at 2.39–2.58 Å
O ×1 at 0.8085 0.0099 0.6049; neighbours 1 Ge at 1.76 Å, 1 Ti at 2.04 Å, 2 Ca at 2.37–2.56 Å
O ×1 at 0.9528 0.6600 0.2415; neighbours 1 Ge at 1.75 Å, 1 Ti at 2.03 Å, 2 Ca at 2.44–2.63 Å
O ×1 at 0.4523 0.1634 0.7283; neighbours 1 Ge at 1.74 Å, 1 Zr at 2.11 Å, 2 Ca at 2.45–2.82 Å
O ×1 at 0.1913 0.9935 0.3938; neighbours 1 Ge at 1.76 Å, 1 Ti at 2.03 Å, 2 Ca at 2.37–2.55 Å
O ×1 at 0.6872 0.4842 0.8886; neighbours 1 Ge at 1.75 Å, 1 Ti at 2.01 Å, 2 Ca at 2.39–2.57 Å
O ×1 at 0.5264 0.2147 0.3489; neighbours 1 Ge at 1.75 Å, 1 Ti at 1.99 Å, 2 Ca at 2.50–2.99 Å
O ×1 at 0.0296 0.7009 0.8535; neighbours 1 Ge at 1.76 Å, 1 Ti at 2.02 Å, 2 Ca at 2.65–2.75 Å
O ×1 at 0.7811 0.0968 0.0032; neighbours 1 Ge at 1.74 Å, 1 Zr at 2.07 Å, 1 Ca at 2.38 Å
O ×1 at 0.2612 0.6006 0.5004; neighbours 1 Ge at 1.74 Å, 1 Ti at 1.97 Å, 1 Ca at 2.38 Å
O ×1 at 0.9723 0.3011 0.1460; neighbours 1 Ge at 1.77 Å, 1 Ti at 2.00 Å, 2 Ca at 2.69–2.76 Å
O ×1 at 0.4704 0.7887 0.6519; neighbours 1 Ge at 1.75 Å, 1 Ti at 2.00 Å, 2 Ca at 2.50–2.94 Å
O ×1 at 0.7350 0.4028 0.5016; neighbours 1 Ge at 1.74 Å, 1 Ti at 1.97 Å, 1 Ca at 2.39 Å
O ×1 at 0.2172 0.9044 0.0003; neighbours 1 Ge at 1.74 Å, 1 Zr at 2.08 Å, 1 Ca at 2.39 Å
O ×1 at 0.1315 0.3103 0.4441; neighbours 2 Ti at 1.80–1.96 Å, 1 Ca at 2.31 Å
O ×1 at 0.6463 0.7904 0.9473; neighbours 1 Ti at 1.91 Å, 1 Zr at 1.97 Å, 1 Ca at 2.27 Å
O ×1 at 0.3543 0.2084 0.0543; neighbours 1 Ti at 1.79 Å, 1 Zr at 2.08 Å, 1 Ca at 2.30 Å
O ×1 at 0.8638 0.6911 0.5595; neighbours 2 Ti at 1.80–1.97 Å, 1 Ca at 2.30 Å
Volume 390.8 Å³ per formula unit, formation energy -95.13 eV per formula unit

---

BaRu3Sn6
Space group Cmcm (No. 63), 40 atoms in the conventional cell
Cell: a = 8.057 Å, b = 26.022 Å, c = 4.406 Å
Ba ×4 at 0.0000 0.0886 0.7500; neighbours 13 Sn at 3.47–4.35 Å, 4 Ru at 4.16–4.24 Å, 4 Ba at 4.41–5.11 Å
Sn ×4 at 0.5000 0.1349 0.7500; neighbours 3 Ru at 2.54–2.60 Å, 2 Ba at 4.20 Å
Sn ×8 at 0.1926 0.4514 0.7500; neighbours 3 Ru at 2.71 Å, 4 Sn at 3.10–3.42 Å, 3 Ba at 3.47–4.35 Å
Sn ×4 at 0.0000 0.2511 0.7500; neighbours 6 Ru at 2.67–2.81 Å, 6 Sn at 3.15–3.34 Å, 1 Ba at 4.23 Å
Sn ×8 at 0.3097 0.3252 0.7500; neighbours 3 Ru at 2.64–2.84 Å, 5 Sn at 3.07–3.42 Å, 2 Ba at 3.50 Å
Ru ×8 at 0.3112 0.2162 0.7500; neighbours 7 Sn at 2.60–2.84 Å, 3 Ru at 2.99–3.04 Å, 1 Ba at 4.16 Å
Ru ×4 at 0.5000 0.0372 0.7500; neighbours 7 Sn at 2.54–2.72 Å, 2 Ru at 2.93 Å, 2 Ba at 4.24 Å
Volume 230.9 Å³ per formula unit, formation energy -3.62 eV per formula unit

---

RbYb
Space group P-6m2 (No. 187), 2 atoms in the conventional cell
Cell: a = 4.252 Å, c = 7.449 Å
Rb ×1 at 0.6667 0.3333 0.0000; neighbours 6 Rb at 4.25 Å, 6 Yb at 4.46 Å
Yb ×1 at 0.3333 0.6667 0.5000; neighbours 6 Yb at 4.25 Å, 6 Rb at 4.46 Å
Volume 116.7 Å³ per formula unit, formation energy 0.41 eV per formula unit
Same arrangement of atoms: OsHg, AgAu, PdAg, NaTm